Relaxed crystal structures (calculated, ±1.2 kcal/mol per atom)

### Na6Al2Ga2Si3S3O24
Space group P1 (No. 1), 120 atoms in the conventional cell
Cell: a = 8.613 Å, b = 8.615 Å, c = 21.403 Å, α = 88.80 °, β = 88.30 °, γ = 61.32 °
Na: neighbours 6 to 9 O at 2.23–3.05 Å
Al: neighbours 4 to 6 O at 1.74–2.30 Å
Ga: neighbours 5 to 6 O at 1.78–2.22 Å
Si: neighbours 4 O at 1.60–1.67 Å
S: neighbours 4 O at 1.44–1.50 Å
O: neighbours 0 to 1 Si at 1.60–1.67 Å, 0 to 1 Ga at 1.78–2.22 Å, 0 to 4 Na at 2.23–3.05 Å, 0 to 1 S at 1.44–1.50 Å, 0 to 1 Al at 1.74–2.30 Å
Volume 464.2 Å³ per formula unit, formation energy -2222 kcal/mol

---

### La4S7
Space group I-42m (No. 121), 22 atoms in the conventional cell
Cell: a = 5.703 Å, c = 16.159 Å
La ×8 at 0.2544 0.7456 0.8641; neighbours 8 S at 2.93–2.98 Å
S ×8 at 0.7425 0.2575 0.6811; neighbours 5 La at 2.93–2.96 Å
S ×4 at 0.0000 0.5000 0.5000; neighbours 4 La at 2.98 Å
S ×2 at 0.5000 0.5000 0.0000; neighbours 4 La at 2.96 Å
Volume 262.8 Å³ per formula unit, formation energy -563 kcal/mol

---

### Fe4O5F3
Space group P1 (No. 1), 24 atoms in the conventional cell
Cell: a = 4.612 Å, b = 7.505 Å, c = 7.510 Å, α = 104.03 °, β = 92.09 °, γ = 92.21 °
Fe ×1 at 0.4629 0.3889 0.1364; neighbours 5 O at 1.91–1.99 Å, 1 F at 2.22 Å
Fe ×1 at 0.5503 0.1230 0.3608; neighbours 4 O at 1.88–1.97 Å, 2 F at 2.09–2.22 Å
Fe ×1 at 0.4858 0.8933 0.6569; neighbours 4 O at 1.89–2.01 Å, 2 F at 2.07–2.20 Å
Fe ×1 at 0.5018 0.6172 0.8676; neighbours 4 O at 1.82–1.86 Å, 2 F at 2.09 Å
Fe ×1 at 0.9729 0.7441 0.2417; neighbours 3 O at 1.88–1.92 Å, 3 F at 1.99–2.04 Å
Fe ×1 at 0.0164 0.4984 0.4856; neighbours 3 O at 1.86–1.96 Å, 3 F at 2.01–2.05 Å
Fe ×1 at 0.0084 0.2328 0.7436; neighbours 3 O at 1.88–1.96 Å, 3 F at 2.00–2.04 Å
Fe ×1 at 0.0038 0.0048 0.0097; neighbours 4 O at 1.87–1.98 Å, 2 F at 2.02 Å
O ×1 at 0.1899 0.5414 0.2791; neighbours 3 Fe at 1.86–1.92 Å
O ×1 at 0.1864 0.0257 0.7866; neighbours 3 Fe at 1.88–1.94 Å
O ×1 at 0.3013 0.1556 0.1536; neighbours 3 Fe at 1.87–1.97 Å
O ×1 at 0.3091 0.6457 0.6605; neighbours 3 Fe at 1.82–2.01 Å
O ×1 at 0.3023 0.4084 0.8922; neighbours 3 Fe at 1.84–1.99 Å
O ×1 at 0.6894 0.5946 0.0823; neighbours 3 Fe at 1.85–1.96 Å
O ×1 at 0.7005 0.3572 0.3464; neighbours 3 Fe at 1.89–1.95 Å
O ×1 at 0.7012 0.8348 0.8577; neighbours 3 Fe at 1.86–1.98 Å
O ×1 at 0.6918 0.0978 0.5983; neighbours 3 Fe at 1.89–1.93 Å
O ×1 at 0.8154 0.9688 0.2213; neighbours 3 Fe at 1.88–1.91 Å
F ×1 at 0.1985 0.2698 0.5197; neighbours 3 Fe at 2.00–2.22 Å
F ×1 at 0.2082 0.7782 0.0338; neighbours 3 Fe at 1.99–2.09 Å
F ×1 at 0.2968 0.9012 0.4043; neighbours 3 Fe at 2.04–2.09 Å
F ×1 at 0.7955 0.2252 0.9718; neighbours 3 Fe at 2.02–2.22 Å
F ×1 at 0.7969 0.7290 0.4778; neighbours 3 Fe at 2.00–2.20 Å
F ×1 at 0.8144 0.4643 0.7124; neighbours 3 Fe at 2.04–2.09 Å
Volume 125.9 Å³ per formula unit, formation energy -515 kcal/mol

---

### Lu3InC
Space group Pm-3m (No. 221), 5 atoms in the conventional cell
Cell: a = 4.756 Å
Lu ×3 at 0.5000 0.0000 0.0000; neighbours 2 C at 2.38 Å, 4 In at 3.36 Å, 8 Lu at 3.36 Å
In ×1 at 0.5000 0.5000 0.5000; neighbours 12 Lu at 3.36 Å
C ×1 at 0.0000 0.0000 0.0000; neighbours 6 Lu at 2.38 Å
Volume 107.6 Å³ per formula unit, formation energy -80 kcal/mol

---

### Mo2WTe4S2
Space group P3m1 (No. 156), 9 atoms in the conventional cell
Cell: a = 3.375 Å, c = 30.028 Å
Te ×1 at 0.0000 0.0000 0.4152; neighbours 3 Mo at 2.69 Å
Te ×1 at 0.3333 0.6667 0.0542; neighbours 3 Mo at 2.69 Å
Te ×1 at 0.3333 0.6667 0.1778; neighbours 3 Mo at 2.69 Å
Te ×1 at 0.0000 0.0000 0.2915; neighbours 3 Mo at 2.69 Å
Mo ×1 at 0.0000 0.0000 0.1159; neighbours 6 Te at 2.69 Å, 6 Mo at 3.37 Å
Mo ×1 at 0.3333 0.6667 0.3533; neighbours 6 Te at 2.69 Å, 6 Mo at 3.37 Å
W ×1 at 0.0000 0.0000 0.5717; neighbours 6 S at 2.46 Å
S ×1 at 0.3333 0.6667 0.5217; neighbours 3 W at 2.46 Å
S ×1 at 0.3333 0.6667 0.6216; neighbours 3 W at 2.46 Å
Volume 296.1 Å³ per formula unit, formation energy -88 kcal/mol

---

### Ba3Nb3N5
Space group P-1 (No. 2), 22 atoms in the conventional cell
Cell: a = 5.949 Å, b = 8.371 Å, c = 9.248 Å, α = 111.39 °, β = 100.99 °, γ = 102.92 °
Ba ×2 at 0.7601 0.4397 0.6120; neighbours 5 N at 2.78–2.95 Å
Ba ×2 at 0.6494 0.8252 0.9091; neighbours 7 N at 2.69–3.29 Å
Ba ×2 at 0.7082 0.6969 0.2615; neighbours 6 N at 2.65–3.39 Å
Nb ×2 at 0.8870 0.3086 0.9659; neighbours 4 N at 2.02–2.12 Å
Nb ×2 at 0.6560 0.9969 0.6344; neighbours 4 N at 2.04–2.19 Å, 1 Nb at 2.83 Å
Nb ×2 at 0.0807 0.8772 0.6955; neighbours 4 N at 2.01–2.06 Å
N ×2 at 0.9929 0.0929 0.8229; neighbours 3 Nb at 2.01–2.15 Å, 3 Ba at 2.65–3.12 Å
N ×2 at 0.7200 0.7508 0.5740; neighbours 2 Nb at 2.05–2.07 Å, 4 Ba at 2.74–3.06 Å
N ×2 at 0.7701 0.5111 0.9448; neighbours 2 Nb at 2.03–2.05 Å, 4 Ba at 2.84–2.99 Å
N ×2 at 0.2627 0.9251 0.5396; neighbours 3 Nb at 2.04–2.19 Å, 3 Ba at 2.82–3.39 Å
N ×2 at 0.1590 0.7648 0.8534; neighbours 2 Nb at 2.02–2.04 Å, 4 Ba at 2.76–3.29 Å
Volume 199.4 Å³ per formula unit, formation energy -214 kcal/mol

---

### Na3Mn2C2P2O14
Space group P-1 (No. 2), 46 atoms in the conventional cell
Cell: a = 8.151 Å, b = 8.238 Å, c = 8.848 Å, α = 89.91 °, β = 88.37 °, γ = 76.30 °
Na ×2 at 0.6147 0.3855 0.2293; neighbours 7 O at 2.24–3.00 Å
Na ×2 at 0.3879 0.1288 0.2390; neighbours 7 O at 2.25–2.76 Å
Na ×2 at 0.0939 0.8533 0.2393; neighbours 7 O at 2.22–2.93 Å
Mn ×2 at 0.5234 0.7316 0.3403; neighbours 6 O at 1.90–2.17 Å, 1 C at 2.37 Å
Mn ×2 at 0.0203 0.2363 0.3552; neighbours 6 O at 1.86–1.95 Å, 1 C at 2.36 Å
P ×2 at 0.7320 0.0325 0.4268; neighbours 4 O at 1.50–1.55 Å
P ×2 at 0.2349 0.5098 0.4286; neighbours 4 O at 1.51–1.56 Å
C ×2 at 0.9839 0.2749 0.0925; neighbours 3 O at 1.21–1.33 Å, 1 Mn at 2.36 Å
C ×2 at 0.4752 0.7681 0.0781; neighbours 3 O at 1.23–1.32 Å, 1 Mn at 2.37 Å
O ×2 at 0.5489 0.2128 0.0582; neighbours 1 C at 1.23 Å, 2 Na at 2.24 Å
O ×2 at 0.0450 0.7094 0.0404; neighbours 1 C at 1.21 Å, 1 Na at 2.22 Å
O ×2 at 0.5973 0.6571 0.1370; neighbours 1 C at 1.30 Å, 1 Mn at 1.93 Å, 1 Na at 2.35 Å
O ×2 at 0.1022 0.1586 0.1554; neighbours 1 C at 1.32 Å, 1 Mn at 1.93 Å, 2 Na at 2.42–2.64 Å
O ×2 at 0.8976 0.3698 0.2026; neighbours 1 C at 1.33 Å, 1 Mn at 1.89 Å, 1 Na at 2.28 Å
O ×2 at 0.3804 0.8594 0.1844; neighbours 1 C at 1.32 Å, 1 Mn at 1.97 Å, 2 Na at 2.29–2.38 Å
O ×2 at 0.8734 0.0882 0.3348; neighbours 1 P at 1.55 Å, 1 Mn at 1.91 Å, 2 Na at 2.44–3.00 Å
O ×2 at 0.3585 0.5614 0.3198; neighbours 1 P at 1.51 Å, 1 Mn at 2.17 Å, 2 Na at 2.36–2.93 Å
O ×2 at 0.6614 0.9167 0.3305; neighbours 1 P at 1.50 Å, 1 Mn at 2.10 Å, 1 Na at 2.63 Å
O ×2 at 0.1782 0.3665 0.3480; neighbours 1 P at 1.55 Å, 1 Mn at 1.86 Å, 1 Na at 2.45 Å
O ×2 at 0.5908 0.1891 0.4672; neighbours 1 P at 1.55 Å, 1 Mn at 1.95 Å, 2 Na at 2.68–2.76 Å
O ×2 at 0.6896 0.5522 0.4204; neighbours 1 P at 1.52 Å, 1 Mn at 1.90 Å, 1 Na at 2.36 Å
O ×2 at 0.1938 0.0486 0.4252; neighbours 1 P at 1.54 Å, 1 Mn at 1.95 Å, 2 Na at 2.45–2.58 Å
O ×2 at 0.0840 0.6627 0.4623; neighbours 1 P at 1.56 Å, 1 Mn at 1.90 Å, 1 Na at 2.53 Å
Volume 288.5 Å³ per formula unit, formation energy -1116 kcal/mol

---

### NaH9O5
Space group P2_12_12_1 (No. 19), 60 atoms in the conventional cell
Cell: a = 6.188 Å, b = 6.275 Å, c = 12.973 Å
Na ×4 at 0.9988 0.2573 0.0016; neighbours 6 O at 2.31–2.42 Å
H ×4 at 0.0788 0.6757 0.2017; neighbours 1 O at 0.96 Å
H ×4 at 0.2665 0.1759 0.1829; neighbours 1 O at 0.97 Å
H ×4 at 0.2297 0.9479 0.1427; neighbours 1 O at 0.98 Å
H ×4 at 0.2555 0.6048 0.0743; neighbours 1 O at 0.99 Å
H ×4 at 0.2364 0.6214 0.9514; neighbours 1 O at 0.96 Å
H ×4 at 0.2525 0.1840 0.8124; neighbours 1 O at 0.99 Å
H ×4 at 0.2263 0.9596 0.8609; neighbours 1 O at 0.96 Å
H ×4 at 0.0134 0.6969 0.8006; neighbours 1 O at 0.97 Å
H ×4 at 0.1992 0.5383 0.7666; neighbours 1 O at 1.00 Å
O ×4 at 0.2340 0.6876 0.2003; neighbours 1 H at 0.96 Å
O ×4 at 0.2406 0.0965 0.1198; neighbours 2 H at 0.97 Å, 2 Na at 2.37–2.42 Å
O ×4 at 0.2617 0.5262 0.0085; neighbours 2 H at 0.96–0.99 Å, 2 Na at 2.31–2.35 Å
O ×4 at 0.2442 0.1075 0.8793; neighbours 2 H at 0.96–0.99 Å, 2 Na at 2.36–2.39 Å
O ×4 at 0.1693 0.6771 0.8014; neighbours 2 H at 0.97–1.00 Å
Volume 125.9 Å³ per formula unit, formation energy -420 kcal/mol


Crystal structures of Al3GaN4 (±5 kJ/mol)

1) P-43m, 84.9 Å³ per formula unit, relative energy 14.4 kJ/mol; a = 4.395 Å
   Al (0.500, 0.500, 0.000): 4 N at 1.89 Å
   Ga (0.000, 0.000, 0.000): 4 N at 1.95 Å
   N (0.744, 0.744, 0.256): 3 Al at 1.89 Å, 1 Ga at 1.95 Å
2) Pm, 84.8 Å³ per formula unit, relative energy 0.0 kJ/mol; a = 5.028 Å, b = 3.121 Å, c = 5.404 Å, β = 90.0 °
   Al (0.500, 0.500, 0.167): 4 N at 1.87–1.90 Å
   Al (0.001, 0.500, 0.835): 4 N at 1.89 Å
   Al (0.001, 0.000, 0.332): 4 N at 1.89 Å
   Ga (0.500, 0.000, 0.666): 4 N at 1.93–1.96 Å
   N (0.111, 0.000, 0.666): 3 Al at 1.89 Å, 1 Ga at 1.96 Å
   N (0.123, 0.500, 0.167): 4 Al at 1.90 Å
   N (0.625, 0.500, 0.841): 2 Al at 1.87–1.89 Å, 2 Ga at 1.93 Å
   N (0.623, 0.000, 0.326): 3 Al at 1.88–1.90 Å, 1 Ga at 1.94 Å


Crystal structures of AlGa3N4 (±1.2 kcal/mol)

a) P-43m, 88.8 Å³ per formula unit, relative energy 2.0 kcal/mol; a = 4.461 Å
   Al (0.000, 0.000, 0.000): 4 N at 1.89 Å
   Ga (0.500, 0.500, 0.000): 4 N at 1.95 Å
   N (0.755, 0.755, 0.245): 1 Al at 1.89 Å, 3 Ga at 1.95 Å
b) Pm, 88.8 Å³ per formula unit, relative energy 0.0 kcal/mol; a = 5.129 Å, b = 3.161 Å, c = 5.474 Å, β = 90.0 °
   Al (0.001, 0.500, 0.667): 4 N at 1.89 Å
   Ga (0.499, 0.500, 0.335): 4 N at 1.93–1.95 Å
   Ga (0.500, 0.000, 0.831): 4 N at 1.93–1.96 Å
   Ga (0.000, 0.000, 0.166): 4 N at 1.94 Å
   N (0.119, 0.500, 0.341): 1 Al at 1.89 Å, 3 Ga at 1.94 Å
   N (0.117, 0.000, 0.826): 2 Al at 1.90 Å, 2 Ga at 1.96 Å
   N (0.620, 0.000, 0.166): 4 Ga at 1.93–1.95 Å
   N (0.632, 0.500, 0.667): 1 Al at 1.89 Å, 3 Ga at 1.94 Å


E2Al3Ga in R-3m (No. 166): E = Nd, Eu, Er and Yb (±1.2 kcal/mol per atom)

- Nd2Al3Ga: a 5.587 Å, c 13.849 Å, volume per formula unit 124.8 Å³, shortest distance from E 3.28 Å, formation energy -85 kcal/mol
- Eu2Al3Ga: a 5.656 Å, c 14.115 Å, volume per formula unit 130.4 Å³, shortest distance from E 3.32 Å, formation energy -61 kcal/mol
- Er2Al3Ga: a 5.456 Å, c 13.452 Å, volume per formula unit 115.6 Å³, shortest distance from E 3.20 Å, formation energy -82 kcal/mol
- Yb2Al3Ga: a 5.514 Å, c 13.701 Å, volume per formula unit 120.3 Å³, shortest distance from E 3.23 Å, formation energy -61 kcal/mol


Crystal structures of Ni2AlGa (±3 kJ/mol)

1) Fm-3m, 47.7 Å³ per formula unit, energy above the lowest 0.0 kJ/mol
   Al: 8 Ni at 2.49 Å, 6 Ga at 2.88 Å
   Ga: 8 Ni at 2.49 Å, 6 Al at 2.88 Å
   Ni: 4 Ga at 2.49 Å, 4 Al at 2.49 Å, 6 Ni at 2.88 Å
2) I-4m2, 48.2 Å³ per formula unit, energy above the lowest 23.6 kJ/mol
   Al: 8 Ni at 2.47–2.64 Å, 4 Ga at 2.64 Å
   Ga: 8 Ni at 2.47–2.64 Å, 4 Al at 2.64 Å
   Ni: 4 Ga at 2.47 Å, 4 Ni at 2.64 Å, 4 Al at 2.64 Å
   Ni: 4 Al at 2.47 Å, 4 Ga at 2.64 Å, 4 Ni at 2.64 Å


Relaxed crystal structures (±1.2 kcal/mol per atom)

Ni6AlGa
Space group P4/mmm (No. 123), 8 atoms in the conventional cell
Cell: a = 3.549 Å, c = 7.100 Å
Al ×1 at 0.5000 0.5000 0.0000; neighbours 12 Ni at 2.51 Å
Ga ×1 at 0.5000 0.5000 0.5000; neighbours 12 Ni at 2.51 Å
Ni ×1 at 0.0000 0.0000 0.0000; neighbours 8 Ni at 2.51 Å, 4 Al at 2.51 Å
Ni ×1 at 0.0000 0.0000 0.5000; neighbours 4 Ga at 2.51 Å, 8 Ni at 2.51 Å
Ni ×4 at 0.0000 0.5000 0.2491; neighbours 8 Ni at 2.51 Å, 2 Al at 2.51 Å, 2 Ga at 2.51 Å
Volume 89.4 Å³ per formula unit, formation energy -70 kcal/mol

Ca2AlH8S2ClO12F2
Space group I4/m (No. 87), 56 atoms in the conventional cell
Cell: a = 6.811 Å, c = 13.230 Å
Ca ×4 at 0.5000 0.5000 0.2005; neighbours 1 F at 2.22 Å, 4 O at 2.35 Å, 1 Cl at 2.65 Å
Al ×2 at 0.5000 0.5000 0.5000; neighbours 2 F at 1.74 Å, 4 O at 1.91 Å
H ×16 at 0.3373 0.1073 0.0601; neighbours 1 O at 0.98 Å
S ×4 at 0.5000 0.0000 0.2500; neighbours 4 O at 1.47 Å
Cl ×2 at 0.0000 0.0000 0.5000; neighbours 2 Ca at 2.65 Å
O ×16 at 0.5671 0.8371 0.1853; neighbours 1 S at 1.47 Å, 1 Ca at 2.35 Å
O ×8 at 0.7759 0.5513 0.5000; neighbours 2 H at 0.98 Å, 1 Al at 1.91 Å
F ×4 at 0.5000 0.5000 0.3681; neighbours 1 Al at 1.74 Å, 1 Ca at 2.22 Å
Volume 306.9 Å³ per formula unit, formation energy -1322 kcal/mol

Ag4SI
Space group Cmmm (No. 65), 12 atoms in the conventional cell
Cell: a = 6.245 Å, b = 8.602 Å, c = 4.679 Å
Ag ×4 at 0.0000 0.8357 0.5000; neighbours 2 S at 2.73 Å, 3 I at 2.89–3.43 Å
Ag ×4 at 0.2500 0.7500 0.0000; neighbours 2 S at 2.66 Å, 4 I at 3.54 Å
S ×2 at 0.5000 0.5000 0.0000; neighbours 8 Ag at 2.66–2.73 Å
I ×2 at 0.0000 0.5000 0.5000; neighbours 14 Ag at 2.89–3.54 Å
Volume 125.7 Å³ per formula unit, formation energy 11 kcal/mol

Mn3Fe3Ti2O16
Space group Cm (No. 8), 48 atoms in the conventional cell
Cell: a = 9.739 Å, b = 5.643 Å, c = 8.885 Å, β = 90.29 °
Ti ×2 at 0.8341 0.5000 0.5034; neighbours 6 O at 1.87–2.05 Å
Ti ×2 at 0.1666 0.5000 0.0040; neighbours 6 O at 1.89–2.04 Å
Mn ×2 at 0.6677 0.5000 0.7870; neighbours 6 O at 1.89–1.92 Å
Mn ×4 at 0.0840 0.2525 0.2863; neighbours 6 O at 1.88–1.92 Å, 1 Mn at 2.79 Å
Fe ×4 at 0.9153 0.2521 0.7869; neighbours 6 O at 1.85–1.91 Å
Fe ×2 at 0.3320 0.5000 0.2867; neighbours 6 O at 1.86–1.91 Å
O ×4 at 0.9177 0.2463 0.4003; neighbours 1 Ti at 1.89 Å, 1 Fe at 1.91 Å, 1 Mn at 1.91 Å
O ×2 at 0.9817 0.5000 0.6681; neighbours 2 Fe at 1.87 Å, 1 Ti at 2.05 Å
O ×2 at 0.8344 0.5000 0.8972; neighbours 2 Fe at 1.88 Å, 1 Mn at 1.89 Å
O ×2 at 0.4984 0.5000 0.6826; neighbours 2 Fe at 1.88 Å, 1 Mn at 1.89 Å
O ×2 at 0.4997 0.5000 0.1816; neighbours 1 Fe at 1.89 Å, 2 Mn at 1.89 Å
O ×4 at 0.7603 0.2773 0.6660; neighbours 1 Fe at 1.85 Å, 1 Mn at 1.89 Å, 1 Ti at 2.05 Å
O ×2 at 0.3356 0.5000 0.8989; neighbours 1 Ti at 1.90 Å, 2 Fe at 1.90 Å
O ×2 at 0.6659 0.5000 0.4008; neighbours 1 Ti at 1.87 Å, 2 Mn at 1.92 Å
O ×4 at 0.2423 0.2789 0.1661; neighbours 1 Fe at 1.86 Å, 1 Mn at 1.89 Å, 1 Ti at 2.04 Å
O ×2 at 0.1673 0.5000 0.3973; neighbours 1 Fe at 1.89 Å, 2 Mn at 1.89 Å
O ×4 at 0.0819 0.2474 0.9003; neighbours 1 Ti at 1.89 Å, 1 Fe at 1.91 Å, 1 Mn at 1.92 Å
O ×2 at 0.0182 0.5000 0.1646; neighbours 2 Mn at 1.88 Å, 1 Ti at 2.04 Å
Volume 244.1 Å³ per formula unit, formation energy -1053 kcal/mol


Relaxed crystal structure (±0.05 eV/atom)

Co2AlGa
Space group Fm-3m (No. 225), 16 atoms in the conventional cell
Cell: a = 5.709 Å
Al ×4 at 0.0000 0.0000 0.0000
Ga ×4 at 0.5000 0.0000 0.0000
Co ×8 at 0.2500 0.7500 0.7500
Volume 46.5 Å³ per formula unit, formation energy -0.455 eV/atom